## Relaxed crystal structures (calculated, ±0.05 eV per atom)

Zn3PBr3
Space group Pm (No. 6), 7 atoms in the conventional cell
Cell: a = 6.537 Å, b = 4.010 Å, c = 6.860 Å, β = 90.25 °
Zn ×1 at 0.4721 0.5000 0.3084; neighbours 2 P at 2.28 Å, 2 Br at 2.59 Å
Zn ×1 at 0.5048 0.0000 0.8741; neighbours 1 P at 2.28 Å, 3 Br at 2.43–2.55 Å
Zn ×1 at 0.0233 0.0000 0.1460; neighbours 1 P at 2.29 Å, 3 Br at 2.43–2.56 Å
P ×1 at 0.3716 0.0000 0.1808; neighbours 4 Zn at 2.28 Å
Br ×1 at 0.8698 0.5000 0.3266; neighbours 3 Zn at 2.56–2.60 Å
Br ×1 at 0.8722 0.0000 0.8215; neighbours 2 Zn at 2.43 Å
Br ×1 at 0.3823 0.5000 0.6758; neighbours 3 Zn at 2.55–2.59 Å
Volume 179.8 Å³ per formula unit, formation energy -5.71 eV per formula unit

Pm2ZnHg
Space group Fm-3m (No. 225), 16 atoms in the conventional cell
Cell: a = 7.374 Å
Pm ×8 at 0.7500 0.7500 0.2500; neighbours 4 Hg at 3.19 Å, 4 Zn at 3.19 Å, 6 Pm at 3.69 Å
Zn ×4 at 0.5000 0.5000 0.0000; neighbours 8 Pm at 3.19 Å
Hg ×4 at 0.5000 0.0000 0.0000; neighbours 8 Pm at 3.19 Å
Volume 100.2 Å³ per formula unit, formation energy -1.93 eV per formula unit
Same arrangement of atoms: Y2AlTl, BeIr2Si, Y2AuGa, Yb2CdGe

MgMnRh2
Space group Fm-3m (No. 225), 16 atoms in the conventional cell
Cell: a = 6.093 Å
Mg ×4 at 0.0000 0.5000 0.5000; neighbours 8 Rh at 2.64 Å, 6 Mn at 3.05 Å
Mn ×4 at 0.0000 0.5000 0.0000; neighbours 8 Rh at 2.64 Å, 6 Mg at 3.05 Å
Rh ×8 at 0.2500 0.7500 0.2500; neighbours 4 Mn at 2.64 Å, 4 Mg at 2.64 Å, 6 Rh at 3.05 Å
Volume 56.5 Å³ per formula unit, formation energy -1.53 eV per formula unit
Same arrangement of atoms: VWRe2, NaAuCd2, Ta2NbIr, LiPdTl2